Crystal structure (calculated, ±0.05 eV/atom)

Nb4Cr2Si5
Space group Ibam (No. 72), 44 atoms in the conventional cell
Cell: a = 7.831 Å, b = 16.206 Å, c = 4.939 Å
Nb ×8 at 0.2553 0.0633 0.5000; neighbours 7 Si at 2.50–2.78 Å, 6 Nb at 3.00–3.52 Å, 2 Cr at 3.10 Å
Nb ×8 at 0.3869 0.3571 0.5000; neighbours 7 Si at 2.66–2.84 Å, 6 Nb at 3.00–3.52 Å, 4 Cr at 3.06–3.37 Å
Cr ×8 at 0.0000 0.3070 0.2500; neighbours 6 Si at 2.43–2.65 Å, 2 Cr at 2.47 Å, 6 Nb at 3.06–3.37 Å
Si ×4 at 0.5000 0.5000 0.7500; neighbours 2 Si at 2.47 Å, 8 Nb at 2.56–2.77 Å
Si ×8 at 0.0826 0.4302 0.5000; neighbours 2 Cr at 2.43 Å, 5 Nb at 2.50–2.78 Å, 1 Si at 2.61 Å
Si ×8 at 0.2055 0.2175 0.5000; neighbours 4 Cr at 2.49–2.65 Å, 5 Nb at 2.53–2.84 Å
Volume 156.7 Å³ per formula unit, formation energy -0.540 eV/atom